# Solid-state reactions, energies at 0 K (calculated)

GeSe2 + Ag2Se = Ag2GeSe3
Formation energies (eV): GeSe2 -0.97; Ag2Se -0.43; Ag2GeSe3 -1.44.
ΔE = 1×(-1.44) − 1×(-0.97) − 1×(-0.43) = -0.04 ± 0.18 eV

3 SiO2 + La2O3 = La2Si3O9
Formation energies (eV): SiO2 -9.555; La2O3 -18.572; La2Si3O9 -48.491.
ΔE = 1×(-48.491) − 3×(-9.555) − 1×(-18.572) ≈ -1.25 ± 0.2 eV

MnF4 + 3 RbF = Rb3MnF7
Formation energies (eV): MnF4 -11.49; RbF -5.78; Rb3MnF7 -31.53.
ΔE = 1×(-31.53) − 1×(-11.49) − 3×(-5.78) = -2.70 ± 0.08 eV

5 SnF2 + BF3 = Sn5BF13
Formation energies (eV): SnF2 -7.07; BF3 -12.12; Sn5BF13 -48.24.
ΔE = 1×(-48.24) − 5×(-7.07) − 1×(-12.12) = -0.77 ± 0.14 eV

3 B2O3 + 2 Ho2O3 = Ho4B6O15
Formation energies (eV): B2O3 -13.420; Ho2O3 -19.568; Ho4B6O15 -82.642.
ΔE = 1×(-82.642) − 3×(-13.420) − 2×(-19.568) ≈ -3.25 ± 0.4 eV

3 B2O3 + 4 CoO = Co4B6O13
Formation energies (eV): B2O3 -13.42; CoO -2.41; Co4B6O13 -52.33.
ΔE = 1×(-52.33) − 3×(-13.42) − 4×(-2.41) = -2.43 ± 0.4 eV

5 Na2O + Al2O3 = 2 Na5AlO4
Formation energies (eV): Na2O -4.291; Al2O3 -17.463; Na5AlO4 -20.847.
ΔE = 2×(-20.847) − 5×(-4.291) − 1×(-17.463) ≈ -2.78 ± 0.3 eV

2 Li2O + 5 TiO2 = Li4Ti5O12
Formation energies (eV): Li2O -6.229; TiO2 -9.833; Li4Ti5O12 -64.084.
ΔE = 1×(-64.084) − 2×(-6.229) − 5×(-9.833) ≈ -2.46 ± 0.3 eV

Al2Te3 + 3 Na2Te = 2 Na3AlTe3
Formation energies (eV): Al2Te3 -2.83; Na2Te -3.33; Na3AlTe3 -6.79.
ΔE = 2×(-6.79) − 1×(-2.83) − 3×(-3.33) = -0.76 ± 0.4 eV

AlCl3 + LiCl = LiAlCl4
Formation energies (eV): AlCl3 -7.37; LiCl -4.25; LiAlCl4 -11.76.
ΔE = 1×(-11.76) − 1×(-7.37) − 1×(-4.25) = -0.14 ± 0.04 eV